# Crystal structures (computed, from a machine-learned potential, ±0.05 eV per atom)

### LiBiP2O7
Space group P2_1/c (No. 14), 44 atoms in the conventional cell
Cell: a = 7.846 Å, b = 9.772 Å, c = 8.353 Å, β = 116.54 °
Li ×4 at 0.3941 0.7776 0.9051
Bi ×4 at 0.2878 0.4244 0.7622
P ×4 at 0.3433 0.0849 0.7197
P ×4 at 0.0229 0.1698 0.7648
O ×4 at 0.4051 0.9481 0.8059
O ×4 at 0.4317 0.2085 0.8431
O ×4 at 0.3961 0.3993 0.0645
O ×4 at 0.1187 0.1038 0.6466
O ×4 at 0.1879 0.6346 0.8331
O ×4 at 0.1206 0.1102 0.9490
O ×4 at 0.0422 0.3248 0.7550
Volume 143.2 Å³ per formula unit, formation energy −24.89 eV per formula unit

### YMn2
Space group Fd-3m (No. 227), 24 atoms in the conventional cell, origin choice 2
Cell: a = 7.700 Å
Y ×8 at 0.6250 0.6250 0.1250
Mn ×16 at 0.0000 0.5000 0.0000
Volume 57.1 Å³ per formula unit, formation energy −0.02 eV per formula unit
Same arrangement of atoms: NbNi2, TbFe2, YNi2, EuPd2

### GdP5
Space group P2_1/m (No. 11), 12 atoms in the conventional cell
Cell: a = 4.905 Å, b = 9.420 Å, c = 5.355 Å, β = 102.48 °
Gd ×2 at 0.5109 0.7500 0.3507
P ×4 at 0.1181 0.5915 0.9573
P ×4 at 0.7859 0.4691 0.4034
P ×2 at 0.2205 0.2500 0.1018
Volume 120.8 Å³ per formula unit, formation energy −3.79 eV per formula unit

### HfNiGe
Space group F-43m (No. 216), 12 atoms in the conventional cell
Cell: a = 6.089 Å
Hf ×4 at 0.7500 0.7500 0.2500
Ni ×4 at 0.0000 0.0000 0.0000
Ge ×4 at 0.0000 0.5000 0.0000
Volume 56.4 Å³ per formula unit, formation energy 0.26 eV per formula unit

* * *

# Crystal structures (±1.2 kcal/mol per atom)

Li7Mn5O12
Space group P-1 (No. 2), 48 atoms in the conventional cell
Cell: a = 5.883 Å, b = 8.019 Å, c = 9.868 Å, α = 113.17 °, β = 103.61 °, γ = 90.58 °
Li ×1; neighbours 6 O at 2.02–2.10 Å
Li ×1; neighbours 6 O at 1.94–2.36 Å
Li ×1; neighbours 6 O at 2.10–2.11 Å
Li ×1; neighbours 6 O at 2.09–2.12 Å
Li ×1; neighbours 6 O at 2.01–2.14 Å
Li ×1; neighbours 6 O at 2.03–2.15 Å
Li ×2; neighbours 6 O at 1.96–2.44 Å
Li ×2; neighbours 6 O at 2.00–2.18 Å
Li ×2; neighbours 6 O at 2.06–2.34 Å
Li ×2; neighbours 6 O at 2.04–2.37 Å
Mn ×1; neighbours 6 O at 1.90–1.94 Å, 2 Mn at 2.79 Å
Mn ×1; neighbours 6 O at 1.90–1.93 Å, 2 Mn at 2.82 Å
Mn ×2; neighbours 6 O at 1.86–2.20 Å
Mn ×2; neighbours 6 O at 1.90–2.21 Å
Mn ×2; neighbours 6 O at 1.90–2.24 Å, 1 Mn at 2.79 Å
Mn ×2; neighbours 6 O at 1.88–1.99 Å, 1 Mn at 2.82 Å
O ×2; neighbours 3 Mn at 1.91–2.24 Å, 3 Li at 2.10–2.17 Å
O ×2; neighbours 3 Mn at 1.96–1.99 Å, 3 Li at 2.09–2.36 Å
O ×2; neighbours 3 Mn at 1.91–2.20 Å, 3 Li at 2.10–2.15 Å
O ×2; neighbours 3 Mn at 1.88–2.21 Å, 3 Li at 2.11 Å
O ×2; neighbours 2 Mn at 1.89–1.91 Å, 4 Li at 2.01–2.44 Å
O ×2; neighbours 2 Mn at 1.86–2.13 Å, 4 Li at 1.94–2.09 Å
O ×2; neighbours 3 Mn at 1.90–2.20 Å, 3 Li at 2.06–2.13 Å
O ×2; neighbours 3 Mn at 1.90–2.20 Å, 3 Li at 2.06–2.12 Å
O ×2; neighbours 2 Mn at 1.89 Å, 4 Li at 2.07–2.19 Å
O ×2; neighbours 2 Mn at 1.90 Å, 4 Li at 2.03–2.15 Å
O ×2; neighbours 2 Mn at 1.90–1.93 Å, 4 Li at 2.00–2.37 Å
O ×2; neighbours 2 Mn at 1.92–1.94 Å, 4 Li at 1.96–2.34 Å
Volume 206.6 Å³ per formula unit, formation energy -1206 kcal/mol

---

LuPd2Cd
Space group Fm-3m (No. 225), 16 atoms in the conventional cell
Cell: a = 6.592 Å
Lu ×4; neighbours 8 Pd at 2.85 Å, 6 Cd at 3.30 Å, 12 Lu at 4.66 Å
Cd ×4; neighbours 8 Pd at 2.85 Å, 6 Lu at 3.30 Å
Pd ×8; neighbours 4 Cd at 2.85 Å, 4 Lu at 2.85 Å, 6 Pd at 3.30 Å
Volume 71.6 Å³ per formula unit, formation energy -75 kcal/mol

---

Mg6ZnSiO8
Space group Amm2 (No. 38), 32 atoms in the conventional cell
Cell: a = 8.281 Å, b = 6.241 Å, c = 6.004 Å
Mg ×2; neighbours 6 O at 2.08–2.17 Å
Mg ×2; neighbours 6 O at 2.02–2.17 Å
Mg ×8; neighbours 6 O at 2.08–2.19 Å
Zn ×2; neighbours 4 O at 2.02–2.09 Å
Si ×2; neighbours 4 O at 1.65–2.12 Å
O ×4; neighbours 5 Mg at 2.08–2.19 Å, 1 Zn at 2.09 Å
O ×4; neighbours 5 Mg at 2.02–2.19 Å, 1 Si at 2.12 Å
O ×4; neighbours 1 Si at 1.65 Å, 1 Zn at 2.02 Å, 2 Mg at 2.13 Å
O ×4; neighbours 6 Mg at 2.08–2.17 Å
Volume 155.2 Å³ per formula unit, formation energy -984 kcal/mol

---

BaHg6
Space group Pnma (No. 62), 28 atoms in the conventional cell
Cell: a = 13.386 Å, b = 5.114 Å, c = 10.386 Å
Ba ×4; neighbours 18 Hg at 3.42–4.20 Å, 2 Ba at 5.11 Å
Hg ×4; neighbours 5 Hg at 2.86–3.16 Å, 3 Ba at 3.47–3.53 Å
Hg ×4; neighbours 5 Hg at 2.87–3.00 Å, 3 Ba at 3.42–3.76 Å
Hg ×4; neighbours 5 Hg at 2.87–3.00 Å, 3 Ba at 3.60–3.78 Å
Hg ×4; neighbours 7 Hg at 2.86–3.16 Å, 4 Ba at 3.63–4.20 Å
Hg ×4; neighbours 7 Hg at 2.88–3.19 Å, 3 Ba at 3.67–4.01 Å
Hg ×4; neighbours 5 Hg at 2.92–3.19 Å, 2 Ba at 3.72–3.88 Å
Volume 177.7 Å³ per formula unit, formation energy -59 kcal/mol

---

CaHC2O4
Space group C2/m (No. 12), 32 atoms in the conventional cell
Cell: a = 9.710 Å, b = 7.332 Å, c = 6.199 Å, β = 100.55 °
Ca ×4; neighbours 7 O at 2.32–2.43 Å
H ×4
C ×4; neighbours 2 O at 1.25 Å, 1 C at 1.55 Å
C ×4; neighbours 2 O at 1.24–1.26 Å, 1 C at 1.56 Å
O ×4; neighbours 1 C at 1.26 Å, 2 Ca at 2.32–2.39 Å
O ×8; neighbours 1 C at 1.25 Å, 2 Ca at 2.39–2.43 Å
O ×4; neighbours 1 C at 1.24 Å, 1 Ca at 2.34 Å
Volume 108.5 Å³ per formula unit, formation energy -330 kcal/mol

---

LiFePO4
Space group P4_322 (No. 95), 28 atoms in the conventional cell
Cell: a = 5.664 Å, c = 7.980 Å
Li ×4; neighbours 6 O at 2.01–2.24 Å
Fe ×4; neighbours 6 O at 2.07–2.15 Å
P ×4; neighbours 4 O at 1.54–1.56 Å
O ×8; neighbours 1 P at 1.54 Å, 2 Li at 2.01–2.11 Å, 1 Fe at 2.07 Å
O ×8; neighbours 1 P at 1.56 Å, 2 Fe at 2.11–2.15 Å, 1 Li at 2.24 Å
Volume 64.0 Å³ per formula unit, formation energy -374 kcal/mol

---

Mo2B
Space group I4/mcm (No. 140), 12 atoms in the conventional cell
Cell: a = 5.543 Å, c = 4.711 Å
B ×4; neighbours 8 Mo at 2.37 Å
Mo ×8; neighbours 4 B at 2.37 Å, 11 Mo at 2.66–3.01 Å
Volume 36.2 Å³ per formula unit, formation energy -23 kcal/mol

---

Rb6U3Sb2P8S32
Space group R-3c (No. 167), 306 atoms in the conventional cell
Cell: a = 14.801 Å, c = 44.705 Å
Rb ×36; neighbours 9 S at 3.42–4.06 Å
U ×18; neighbours 8 S at 2.74–2.90 Å
Sb ×12; neighbours 3 S at 2.54 Å
P ×12; neighbours 4 S at 1.96–2.07 Å
P ×36; neighbours 4 S at 2.00–2.08 Å
S ×36; neighbours 1 P at 2.07 Å, 2 U at 2.90 Å, 1 Rb at 4.06 Å
S ×36; neighbours 1 P at 2.05 Å, 1 U at 2.74 Å, 2 Rb at 3.58 Å
S ×36; neighbours 1 P at 2.08 Å, 1 Sb at 2.54 Å, 2 Rb at 3.49–3.79 Å
S ×36; neighbours 1 P at 2.00 Å, 2 Rb at 3.42 Å
S ×36; neighbours 1 P at 2.03 Å, 1 U at 2.77 Å, 1 Rb at 3.76 Å
S ×12; neighbours 1 P at 1.96 Å, 3 Rb at 3.59 Å
Volume 1413.6 Å³ per formula unit, formation energy -1080 kcal/mol